Solid-state reactions, energies at 0 K (calculated)

3 MgCl2 + Ca3N2 -> Mg3N2 + 3 CaCl2   -120 ± 11 kcal/mol
6 NaF + Nd2O3 -> 3 Na2O + 2 NdF3   149 ± 7 kcal/mol
2 AgF + BaI2 -> 2 AgI + BaF2   -76 ± 1.2 kcal/mol
6 AgCl + Gd2Se3 -> 3 Ag2Se + 2 GdCl3   -83 ± 12 kcal/mol